Polymorphs of CuCNS (calculated, from a machine-learned potential, ±0.6 kcal/mol)

a) P6_3mc, 69.7 Å³ per formula unit, energy above the lowest 0.2 kcal/mol; a = 3.831 Å, c = 10.966 Å
   Cu (0.333, 0.667, 0.998): 1 N at 1.93 Å, 3 S at 2.32 Å
   C (0.667, 0.333, 0.780): 1 N at 1.16 Å, 1 S at 1.67 Å
   S (0.333, 0.667, 0.433): 1 C at 1.67 Å, 3 Cu at 2.32 Å
   N (0.333, 0.667, 0.174): 1 C at 1.16 Å, 1 Cu at 1.93 Å

b) R3m, 69.7 Å³ per formula unit, energy above the lowest 0.2 kcal/mol; a = 3.831 Å, c = 16.450 Å
   Cu (0.667, 0.333, 0.334): 1 N at 1.93 Å, 3 S at 2.32 Å
   C (0.333, 0.667, 0.479): 1 N at 1.16 Å, 1 S at 1.67 Å
   S (0.333, 0.667, 0.378): 1 C at 1.67 Å, 3 Cu at 2.32 Å
   N (0.333, 0.667, 0.550): 1 C at 1.16 Å, 1 Cu at 1.93 Å

c) Pbca, 65.8 Å³ per formula unit, energy above the lowest 0.0 kcal/mol; a = 6.623 Å, b = 11.017 Å, c = 7.217 Å
   Cu (0.631, 0.316, 0.349): 1 N at 1.93 Å, 3 S at 2.34 Å
   C (0.641, 0.921, 0.705): 1 N at 1.16 Å, 1 S at 1.67 Å
   S (0.180, 0.782, 0.882): 1 C at 1.67 Å, 3 Cu at 2.34 Å
   N (0.383, 0.983, 0.232): 1 C at 1.16 Å, 1 Cu at 1.93 Å


Crystal structures (±5 kJ/mol per atom)

### CuH18Si2C9O2
Space group C2/c (No. 15), 256 atoms in the conventional cell
Cell: a = 15.266 Å, b = 9.347 Å, c = 18.396 Å, β = 100.21 °
Cu ×8 at 0.8464 0.5250 0.4149; neighbours 2 C at 1.96–1.98 Å, 2 O at 1.99 Å
Si ×8 at 0.8119 0.6040 0.2406; neighbours 4 C at 1.86 Å
Si ×8 at 0.6262 0.5307 0.4282; neighbours 4 C at 1.86 Å
H ×8 at 0.1809 0.2389 0.1752; neighbours 1 C at 1.09 Å
H ×8 at 0.6779 0.5578 0.1468; neighbours 1 C at 1.09 Å
H ×8 at 0.7508 0.6788 0.1142; neighbours 1 C at 1.09 Å
H ×8 at 0.3477 0.3489 0.2869; neighbours 1 C at 1.09 Å
H ×8 at 0.9162 0.7989 0.2234; neighbours 1 C at 1.09 Å
H ×8 at 0.9385 0.7308 0.3147; neighbours 1 C at 1.09 Å
H ×8 at 0.8295 0.3547 0.2009; neighbours 1 C at 1.09 Å
H ×8 at 0.9229 0.4106 0.2666; neighbours 1 C at 1.09 Å
H ×8 at 0.9101 0.4691 0.1737; neighbours 1 C at 1.09 Å
H ×8 at 0.0053 0.0448 0.3190; neighbours 1 C at 1.09 Å
H ×8 at 0.0361 0.2172 0.3544; neighbours 1 C at 1.09 Å
H ×8 at 0.9689 0.1061 0.3993; neighbours 1 C at 1.09 Å
H ×8 at 0.1709 0.7943 0.4836; neighbours 1 C at 1.09 Å
H ×8 at 0.0917 0.7724 0.4020; neighbours 1 C at 1.09 Å
H ×8 at 0.0578 0.8300 0.4838; neighbours 1 C at 1.09 Å
H ×8 at 0.7219 0.5985 0.5464; neighbours 1 C at 1.09 Å
H ×8 at 0.1081 0.1290 0.5492; neighbours 1 C at 1.09 Å
H ×8 at 0.1666 0.2490 0.5010; neighbours 1 C at 1.09 Å
C ×8 at 0.7617 0.5611 0.3233; neighbours 1 C at 1.25 Å, 1 Si at 1.86 Å, 1 Cu at 1.96 Å
C ×8 at 0.7179 0.5430 0.3742; neighbours 1 C at 1.25 Å, 1 Si at 1.86 Å, 1 Cu at 1.98 Å
C ×8 at 0.7214 0.6495 0.1621; neighbours 3 H at 1.09 Å, 1 Si at 1.86 Å
C ×8 at 0.8857 0.7606 0.2691; neighbours 3 H at 1.09 Å, 1 Si at 1.86 Å
C ×8 at 0.8745 0.4440 0.2187; neighbours 3 H at 1.09 Å, 1 Si at 1.86 Å
C ×8 at 0.0249 0.1067 0.3697; neighbours 3 H at 1.09 Å, 1 Si at 1.86 Å
C ×8 at 0.1105 0.8393 0.4509; neighbours 3 H at 1.09 Å, 1 Si at 1.86 Å
C ×8 at 0.6591 0.6365 0.5144; neighbours 3 H at 1.09 Å, 1 Si at 1.86 Å
C ×8 at 0.0236 0.5056 0.4660; neighbours 2 O at 1.25 Å, 1 C at 1.55 Å
O ×8 at 0.9744 0.5208 0.4043; neighbours 1 C at 1.25 Å, 1 Cu at 2.00 Å
O ×8 at 0.8931 0.5011 0.5220; neighbours 1 C at 1.25 Å, 1 Cu at 1.99 Å
Volume 322.9 Å³ per formula unit, formation energy -814 kJ/mol

### Li6H8P6O23
Space group P1 (No. 1), 43 atoms in the conventional cell
Cell: a = 7.828 Å, b = 7.849 Å, c = 9.321 Å, α = 109.94 °, β = 97.60 °, γ = 114.63 °
Li ×1 at 0.7593 0.9161 0.3104; neighbours 4 O at 1.87–1.92 Å
Li ×1 at 0.2428 0.0866 0.6909; neighbours 4 O at 1.86–1.92 Å
Li ×1 at 0.8298 0.1498 0.1430; neighbours 5 O at 1.93–2.19 Å
Li ×1 at 0.1715 0.8443 0.8514; neighbours 5 O at 1.91–2.21 Å
Li ×1 at 0.0299 0.7887 0.1008; neighbours 4 O at 1.93–2.15 Å
Li ×1 at 0.9775 0.2033 0.8997; neighbours 4 O at 1.92–2.10 Å
P ×1 at 0.8142 0.7545 0.5534; neighbours 4 O at 1.48–1.60 Å
P ×1 at 0.1872 0.2519 0.4510; neighbours 4 O at 1.49–1.60 Å
P ×1 at 0.2740 0.2835 0.1733; neighbours 4 O at 1.49–1.60 Å
P ×1 at 0.7315 0.7164 0.8294; neighbours 4 O at 1.49–1.60 Å
P ×1 at 0.7028 0.5054 0.2099; neighbours 4 O at 1.47–1.60 Å
P ×1 at 0.3017 0.4992 0.7940; neighbours 4 O at 1.48–1.60 Å
H ×1 at 0.2172 0.8302 0.3448; neighbours 1 O at 0.96 Å
H ×1 at 0.7817 0.1432 0.6575; neighbours 1 O at 0.97 Å
H ×1 at 0.5182 0.0088 0.2368; neighbours 1 O at 0.97 Å
H ×1 at 0.5313 0.0615 0.7771; neighbours 1 O at 0.97 Å
H ×1 at 0.1851 0.6172 0.2174; neighbours 1 O at 0.97 Å
H ×1 at 0.8072 0.3589 0.7757; neighbours 1 O at 0.97 Å
H ×1 at 0.4761 0.8446 0.0708; neighbours 1 O at 0.98 Å
H ×1 at 0.5107 0.1514 0.9381; neighbours 1 O at 0.97 Å
O ×1 at 0.3338 0.3540 0.3634; neighbours 2 P at 1.60 Å
O ×1 at 0.6678 0.6512 0.6401; neighbours 2 P at 1.59 Å
O ×1 at 0.9816 0.1655 0.3482; neighbours 1 P at 1.49 Å, 2 Li at 1.87–2.05 Å
O ×1 at 0.0196 0.8428 0.6580; neighbours 1 P at 1.49 Å, 2 Li at 1.86–2.02 Å
O ×1 at 0.2119 0.7569 0.2361; neighbours 2 H at 0.96 Å, 1 Li at 1.93 Å
O ×1 at 0.7829 0.2221 0.7639; neighbours 2 H at 0.97 Å, 1 Li at 1.94 Å
O ×1 at 0.1201 0.3367 0.1260; neighbours 1 P at 1.49 Å, 2 Li at 1.92–2.19 Å
O ×1 at 0.8812 0.6560 0.8723; neighbours 1 P at 1.49 Å, 2 Li at 1.95–2.21 Å
O ×1 at 0.7621 0.5519 0.3961; neighbours 2 P at 1.60 Å
O ×1 at 0.2427 0.4557 0.6087; neighbours 2 P at 1.60 Å
O ×1 at 0.5828 0.9482 0.1722; neighbours 2 H at 0.97 Å, 2 Li at 1.92–2.05 Å
O ×1 at 0.4286 0.0596 0.8258; neighbours 2 H at 0.97 Å, 2 Li at 1.92–2.13 Å
O ×1 at 0.7579 0.8912 0.5061; neighbours 1 P at 1.48 Å, 1 Li at 1.90 Å
O ×1 at 0.2433 0.1140 0.4967; neighbours 1 P at 1.49 Å, 1 Li at 1.89 Å
O ×1 at 0.1943 0.3025 0.8089; neighbours 1 P at 1.48 Å, 2 Li at 1.90–1.98 Å
O ×1 at 0.8092 0.7006 0.1930; neighbours 1 P at 1.48 Å, 2 Li at 1.90–2.00 Å
O ×1 at 0.4747 0.4476 0.1667; neighbours 2 P at 1.59 Å
O ×1 at 0.5293 0.5566 0.8376; neighbours 2 P at 1.59 Å
O ×1 at 0.2310 0.0648 0.0862; neighbours 1 P at 1.49 Å, 2 Li at 2.12–2.15 Å
O ×1 at 0.7825 0.9373 0.9190; neighbours 1 P at 1.49 Å, 2 Li at 2.05–2.10 Å
O ×1 at 0.2828 0.6812 0.8871; neighbours 1 P at 1.48 Å, 1 Li at 1.91 Å
O ×1 at 0.7201 0.3216 0.1192; neighbours 1 P at 1.47 Å, 1 Li at 1.93 Å
O ×1 at 0.5979 0.2255 0.4730
Volume 463.4 Å³ per formula unit, formation energy -8458 kJ/mol

### Ho2FeSi4
Space group Amm2 (No. 38), 14 atoms in the conventional cell
Cell: a = 3.980 Å, b = 4.005 Å, c = 15.872 Å
Ho ×2 at 0.0000 0.0000 0.6080; neighbours 2 Fe at 3.00 Å, 11 Si at 3.01–3.18 Å, 6 Ho at 3.98–4.00 Å
Ho ×2 at 0.5000 0.5000 0.8896; neighbours 2 Fe at 2.99 Å, 11 Si at 3.04–3.13 Å, 6 Ho at 3.98–4.00 Å
Fe ×2 at 0.0000 0.5000 0.7489; neighbours 4 Si at 2.18–2.21 Å, 4 Ho at 2.99 Å
Si ×2 at 0.0000 0.0000 0.9615; neighbours 3 Si at 2.36–2.43 Å, 6 Ho at 3.04–3.07 Å
Si ×2 at 0.5000 0.5000 0.5415; neighbours 3 Si at 2.36–2.39 Å, 6 Ho at 3.01–3.13 Å
Si ×2 at 0.0000 0.0000 0.8082; neighbours 2 Fe at 2.21 Å, 1 Si at 2.43 Å, 5 Ho at 3.10–3.18 Å
Si ×2 at 0.5000 0.5000 0.6922; neighbours 2 Fe at 2.18 Å, 1 Si at 2.39 Å, 5 Ho at 3.12 Å
Volume 126.5 Å³ per formula unit, formation energy -341 kJ/mol


Polymorphs of Na2CuFeC6N6 (±10 kJ/mol)

A) P-1, 257.4 Å³ per formula unit, relative energy 31.5 kJ/mol
   Na: 5 N at 2.42–2.97 Å
   Fe: 6 C at 1.88–1.90 Å
   Cu: 6 N at 1.96–2.48 Å
   C: 1 N at 1.17 Å, 1 Fe at 1.88–1.90 Å
   N: 1 C at 1.17 Å, 1 to 2 Na at 2.42–2.97 Å, 1 Cu at 1.96–2.48 Å
B) P1, 226.1 Å³ per formula unit, relative energy 0.0 kJ/mol
   Na: 5 N at 2.37–2.95 Å
   Fe: 6 C at 1.88–1.90 Å
   Cu: 6 N at 2.00–2.53 Å
   C: 1 N at 1.17 Å, 1 Fe at 1.88–1.90 Å
   N: 1 C at 1.17 Å, 1 Cu at 2.00–2.53 Å, 1 to 2 Na at 2.37–2.95 Å